# Crystal structure (computed, ±0.7 kcal/mol per atom)

Mn4Si4O13
Space group P1 (No. 1), 42 atoms in the conventional cell
Cell: a = 7.005 Å, b = 7.632 Å, c = 9.828 Å, α = 68.06 °, β = 84.71 °, γ = 81.50 °
Mn ×1 at 0.0501 0.2032 0.0029; neighbours 5 O at 2.06–2.32 Å
Mn ×1 at 0.5561 0.2032 0.9977; neighbours 6 O at 2.11–2.64 Å
Mn ×1 at 0.5817 0.5373 0.6257; neighbours 6 O at 1.91–2.45 Å
Mn ×1 at 0.0561 0.5640 0.6221; neighbours 5 O at 1.87–2.13 Å
Mn ×1 at 0.9375 0.4368 0.3777; neighbours 5 O at 1.87–2.08 Å
Mn ×1 at 0.4225 0.4473 0.3813; neighbours 6 O at 2.04–2.46 Å
Mn ×1 at 0.4439 0.7971 0.0145; neighbours 6 O at 1.89–2.49 Å
Mn ×1 at 0.9584 0.7981 0.9936; neighbours 5 O at 2.07–2.23 Å
Si ×1 at 0.2761 0.5906 0.8154; neighbours 4 O at 1.61–1.66 Å
Si ×1 at 0.7195 0.8468 0.7175; neighbours 4 O at 1.61–1.63 Å
Si ×1 at 0.3927 0.1262 0.7113; neighbours 4 O at 1.58–1.63 Å
Si ×1 at 0.9469 0.1520 0.7041; neighbours 4 O at 1.59–1.66 Å
Si ×1 at 0.0538 0.8435 0.2925; neighbours 4 O at 1.59–1.66 Å
Si ×1 at 0.6044 0.8657 0.2999; neighbours 4 O at 1.58–1.62 Å
Si ×1 at 0.2744 0.1517 0.2827; neighbours 4 O at 1.60–1.63 Å
Si ×1 at 0.7291 0.4270 0.1724; neighbours 4 O at 1.59–1.66 Å
O ×1 at 0.4080 0.0653 0.8868; neighbours 1 Si at 1.62 Å, 2 Mn at 1.95–2.18 Å
O ×1 at 0.8873 0.1107 0.8742; neighbours 1 Si at 1.61 Å, 3 Mn at 2.14–2.64 Å
O ×1 at 0.2475 0.7209 0.9140; neighbours 1 Si at 1.61 Å, 2 Mn at 2.03–2.18 Å
O ×1 at 0.4941 0.4744 0.8264; neighbours 1 Si at 1.64 Å, 2 Mn at 1.91–2.14 Å
O ×1 at 0.0999 0.4602 0.8300; neighbours 1 Si at 1.66 Å, 2 Mn at 1.93–2.11 Å
O ×1 at 0.7203 0.7642 0.8939; neighbours 1 Si at 1.61 Å, 2 Mn at 2.10–2.21 Å
O ×1 at 0.8813 0.3750 0.5953; neighbours 1 Si at 1.66 Å, 3 Mn at 2.02–2.33 Å
O ×1 at 0.4612 0.3333 0.6149; neighbours 1 Si at 1.63 Å, 2 Mn at 1.92–2.16 Å
O ×1 at 0.2534 0.6958 0.6358; neighbours 1 Si at 1.65 Å, 2 Mn at 1.87–2.45 Å
O ×1 at 0.7684 0.6894 0.6404; neighbours 1 Si at 1.63 Å, 2 Mn at 1.92–2.12 Å
O ×1 at 0.1745 0.1393 0.6739; neighbours 2 Si at 1.58 Å
O ×1 at 0.5101 0.9599 0.6622; neighbours 2 Si at 1.61 Å
O ×1 at 0.8754 0.9986 0.6508; neighbours 2 Si at 1.61–1.62 Å
O ×1 at 0.1326 0.9879 0.3497; neighbours 2 Si at 1.59–1.62 Å
O ×1 at 0.4891 0.0450 0.3342; neighbours 2 Si at 1.61 Å
O ×1 at 0.8256 0.8814 0.3083; neighbours 2 Si at 1.58 Å
O ×1 at 0.2104 0.3053 0.3586; neighbours 1 Si at 1.60 Å, 2 Mn at 2.04 Å
O ×1 at 0.7317 0.3205 0.3542; neighbours 1 Si at 1.66 Å, 2 Mn at 1.87–2.27 Å
O ×1 at 0.5589 0.6580 0.4153; neighbours 1 Si at 1.62 Å, 2 Mn at 1.94–2.13 Å
O ×1 at 0.1046 0.6214 0.4082; neighbours 1 Si at 1.66 Å, 3 Mn at 1.99–2.46 Å
O ×1 at 0.2779 0.2377 0.1058; neighbours 1 Si at 1.61 Å, 2 Mn at 2.06–2.16 Å
O ×1 at 0.9029 0.5538 0.1698; neighbours 1 Si at 1.66 Å, 2 Mn at 1.92–2.07 Å
O ×1 at 0.5121 0.5463 0.1481; neighbours 1 Si at 1.64 Å, 2 Mn at 1.89–2.19 Å
O ×1 at 0.7769 0.2907 0.0810; neighbours 1 Si at 1.59 Å, 2 Mn at 2.11 Å
O ×1 at 0.1248 0.8779 0.1252; neighbours 1 Si at 1.61 Å, 3 Mn at 2.12–2.49 Å
O ×1 at 0.5680 0.8964 0.1315; neighbours 1 Si at 1.62 Å, 2 Mn at 1.92–2.21 Å
Volume 240.8 Å³ per formula unit, formation energy -1285 kcal/mol